Crystal structures (computed, from a machine-learned potential, ±0.03 eV/atom)

### CaW2O4
Space group Amm2 (No. 38), 28 atoms in the conventional cell
Cell: a = 10.179 Å, b = 3.279 Å, c = 9.497 Å
Ca ×2; neighbours 7 O at 2.35–3.06 Å
Ca ×2; neighbours 9 O at 2.29–3.05 Å
W ×4; neighbours 6 O at 2.06–2.16 Å, 1 W at 2.42 Å
W ×4; neighbours 6 O at 2.02–2.16 Å, 1 W at 2.42 Å
O ×4; neighbours 3 W at 2.10–2.14 Å, 2 Ca at 2.51 Å
O ×4; neighbours 3 W at 2.16 Å, 2 Ca at 2.49 Å
O ×2; neighbours 2 W at 2.06 Å, 3 Ca at 2.36–3.05 Å
O ×2; neighbours 2 W at 2.02 Å, 3 Ca at 2.35–3.06 Å
O ×4; neighbours 4 W at 2.10–2.13 Å, 1 Ca at 2.29 Å
Volume 79.3 Å³ per formula unit, formation energy −1.947 eV/atom

### Ca3WO6
Space group P2_1/c (No. 14), 20 atoms in the conventional cell
Cell: a = 5.514 Å, b = 5.802 Å, c = 9.660 Å, β = 124.48 °
Ca ×2; neighbours 6 O at 2.26–2.32 Å
Ca ×4; neighbours 8 O at 2.31–2.97 Å
W ×2; neighbours 6 O at 1.91–1.93 Å
O ×4; neighbours 1 W at 1.92 Å, 3 Ca at 2.31–2.37 Å
O ×4; neighbours 1 W at 1.93 Å, 4 Ca at 2.32–2.97 Å
O ×4; neighbours 1 W at 1.91 Å, 4 Ca at 2.26–2.74 Å
Volume 127.4 Å³ per formula unit, formation energy −3.061 eV/atom

### Ca2W3O8
Space group P6_3mc (No. 186), 26 atoms in the conventional cell
Cell: a = 5.854 Å, c = 11.593 Å
Ca ×2; neighbours 6 O at 2.30–2.48 Å
Ca ×2; neighbours 4 O at 2.10–2.13 Å
W ×6; neighbours 6 O at 2.00–2.12 Å, 2 W at 2.64 Å
O ×6; neighbours 2 W at 2.01 Å, 1 Ca at 2.30 Å
O ×6; neighbours 2 W at 2.00 Å, 2 Ca at 2.10–2.48 Å
O ×2; neighbours 3 W at 2.12 Å
O ×2; neighbours 3 W at 2.09 Å, 1 Ca at 2.13 Å
Volume 172.0 Å³ per formula unit, formation energy −2.415 eV/atom


Lowest-energy products of mixtures of solids, 0 K

WCl6 + 3 Eu → W + 3 EuCl2
Formation energies (kJ/mol): WCl6 -612.98; Eu 0.00; W 0.00; EuCl2 -825.51.
ΔE = 1×(0.00) + 3×(-825.51) − 1×(-612.98) − 3×(0.00) ≈ -1864 ± 19 kJ/mol

CdO + Pr2O3: no products of lower energy found

Yb2O3 + MoO2: no products of lower energy found

Li2Se + Dy: no products of lower energy found

3 ReCl4 + 4 Al → 3 Re + 4 AlCl3
Formation energies (kJ/mol): ReCl4 -341.4; Al 0.0; Re 0.0; AlCl3 -710.7.
ΔE = 3×(0.0) + 4×(-710.7) − 3×(-341.4) − 4×(0.0) ≈ -1819 ± 40 kJ/mol

Lu2Te3 + HfTe2: no products of lower energy found


WCl6 + MgCl2: no products of lower energy found
2 HCl + W → H2 + WCl2   -1 ± 6 kcal/mol


Crystal structures (±5 kJ/mol per atom)

LiW6CCl18
Space group P6_3/m (No. 176), 52 atoms in the conventional cell
Cell: a = 8.820 Å, c = 17.190 Å
Li ×2; neighbours 6 Cl at 2.65 Å
W ×12; neighbours 1 C at 2.14 Å, 5 Cl at 2.37–2.44 Å, 2 W at 2.70 Å
C ×2; neighbours 6 W at 2.14 Å
Cl ×12; neighbours 2 W at 2.37 Å
Cl ×12; neighbours 1 W at 2.43 Å, 1 Li at 2.65 Å
Cl ×6; neighbours 2 W at 2.43 Å
Cl ×6; neighbours 2 W at 2.44 Å
Volume 579.0 Å³ per formula unit, formation energy -2585 kJ/mol

---

Li3Ti7O14
Space group C2/c (No. 15), 192 atoms in the conventional cell
Cell: a = 18.697 Å, b = 8.361 Å, c = 13.222 Å, β = 98.14 °
Li ×8; neighbours 4 O at 1.98–2.01 Å
Li ×8; neighbours 4 O at 1.98 Å
Li ×8; neighbours 4 O at 1.98–2.01 Å
Ti ×8; neighbours 6 O at 1.94–2.01 Å
Ti ×8; neighbours 6 O at 1.94–2.01 Å
Ti ×4; neighbours 6 O at 1.98 Å
Ti ×8; neighbours 6 O at 1.95–2.01 Å
Ti ×8; neighbours 6 O at 1.94–2.01 Å
Ti ×8; neighbours 6 O at 1.98 Å
Ti ×4; neighbours 6 O at 1.97–2.00 Å
Ti ×8; neighbours 6 O at 1.95–2.01 Å
O ×8; neighbours 1 Li at 1.98 Å, 3 Ti at 1.99 Å
O ×8; neighbours 1 Li at 1.98 Å, 3 Ti at 1.99–2.01 Å
O ×8; neighbours 3 Ti at 1.94–1.97 Å
O ×8; neighbours 1 Li at 1.98 Å, 3 Ti at 1.99–2.01 Å
O ×8; neighbours 3 Ti at 1.99–2.01 Å, 1 Li at 1.99 Å
O ×8; neighbours 3 Ti at 1.98 Å, 1 Li at 1.99 Å
O ×8; neighbours 1 Li at 1.99 Å, 3 Ti at 1.99 Å
O ×8; neighbours 3 Ti at 1.98–2.01 Å, 1 Li at 1.99 Å
O ×8; neighbours 3 Ti at 1.99–2.01 Å, 1 Li at 2.01 Å
O ×8; neighbours 1 Li at 1.98 Å, 3 Ti at 1.99 Å
O ×8; neighbours 1 Li at 1.99 Å, 3 Ti at 1.99 Å
O ×8; neighbours 3 Ti at 1.98–2.00 Å, 1 Li at 2.01 Å
O ×8; neighbours 3 Ti at 1.94 Å
O ×8; neighbours 1 Li at 1.99 Å, 3 Ti at 1.99 Å
Volume 255.8 Å³ per formula unit, formation energy -7140 kJ/mol

---

KYP2O7
Space group P2_1/c (No. 14), 44 atoms in the conventional cell
Cell: a = 7.538 Å, b = 10.935 Å, c = 8.578 Å, β = 107.62 °
K ×4; neighbours 9 O at 2.74–3.55 Å
Y ×4; neighbours 6 O at 2.19–2.27 Å
P ×4; neighbours 4 O at 1.50–1.60 Å
P ×4; neighbours 4 O at 1.51–1.62 Å
O ×4; neighbours 1 P at 1.51 Å, 1 Y at 2.22 Å, 1 K at 3.07 Å
O ×4; neighbours 1 P at 1.50 Å, 1 Y at 2.19 Å, 1 K at 3.24 Å
O ×4; neighbours 1 P at 1.52 Å, 1 Y at 2.27 Å, 2 K at 2.76–2.96 Å
O ×4; neighbours 2 P at 1.60 Å, 1 K at 3.53 Å
O ×4; neighbours 1 P at 1.51 Å, 1 Y at 2.23 Å, 1 K at 3.55 Å
O ×4; neighbours 1 P at 1.52 Å, 1 Y at 2.26 Å, 2 K at 2.74–3.06 Å
O ×4; neighbours 1 P at 1.51 Å, 1 Y at 2.24 Å, 1 K at 2.80 Å
Volume 168.5 Å³ per formula unit, formation energy -3217 kJ/mol

---

Ce2SiS5
Space group P2_1/c (No. 14), 32 atoms in the conventional cell
Cell: a = 8.826 Å, b = 8.085 Å, c = 10.984 Å, β = 93.74 °
Ce ×4; neighbours 9 S at 2.78–3.72 Å
Ce ×4; neighbours 8 S at 2.85–3.17 Å
Si ×4; neighbours 4 S at 2.08–2.16 Å
S ×4; neighbours 1 Si at 2.16 Å, 5 Ce at 2.97–3.72 Å
S ×4; neighbours 1 Si at 2.08 Å, 2 Ce at 2.86–2.91 Å
S ×4; neighbours 1 Si at 2.10 Å, 3 Ce at 2.91–3.02 Å
S ×4; neighbours 1 Si at 2.09 Å, 3 Ce at 2.87–3.16 Å
S ×4; neighbours 4 Ce at 2.78–3.17 Å
Volume 195.5 Å³ per formula unit, formation energy -1395 kJ/mol

---

LiNiF3
Space group R-3 (No. 148), 30 atoms in the conventional cell
Cell: a = 5.044 Å, c = 13.818 Å
Li ×6; neighbours 6 F at 1.87–2.24 Å
Ni ×3; neighbours 6 F at 2.00 Å
Ni ×3; neighbours 6 F at 2.00 Å
F ×18; neighbours 2 Li at 1.87–2.24 Å, 2 Ni at 2.00 Å
Volume 50.7 Å³ per formula unit, formation energy -1270 kJ/mol

---

CeSb
Space group P4/mmm (No. 123), 2 atoms in the conventional cell
Cell: a = 4.090 Å, c = 3.370 Å
Ce ×1; neighbours 8 Sb at 3.35 Å, 6 Ce at 3.37–4.09 Å
Sb ×1; neighbours 8 Ce at 3.35 Å
Volume 56.4 Å³ per formula unit, formation energy -221 kJ/mol

---

Zr5Pb3
Space group P6_3/mcm (No. 193), 16 atoms in the conventional cell
Cell: a = 8.525 Å, c = 5.810 Å
Zr ×6; neighbours 5 Pb at 2.92–3.16 Å, 10 Zr at 3.58–3.63 Å
Zr ×4; neighbours 8 Zr at 2.90–3.59 Å, 6 Pb at 3.00 Å
Pb ×6; neighbours 9 Zr at 2.92–3.16 Å, 2 Pb at 3.45 Å
Volume 182.8 Å³ per formula unit, formation energy -341 kJ/mol

---

TbMn2
Space group Fd-3m (No. 227), 24 atoms in the conventional cell
Cell: a = 7.667 Å
Tb ×8; neighbours 12 Mn at 3.18 Å, 4 Tb at 3.32 Å
Mn ×16; neighbours 6 Mn at 2.71 Å, 6 Tb at 3.18 Å
Volume 56.3 Å³ per formula unit, formation energy -3 kJ/mol